# Crystal structures (computed, ±0.03 eV/atom)

### Eu3NbO7
Space group Cmcm (No. 63), 44 atoms in the conventional cell
Cell: a = 10.687 Å, b = 7.316 Å, c = 7.545 Å
Eu ×8 at 0.7282 0.7072 0.7500; neighbours 7 O at 2.23–2.62 Å
Eu ×4 at 0.5000 0.0000 0.0000; neighbours 8 O at 2.36–2.66 Å
Nb ×4 at 0.5000 0.5000 0.0000; neighbours 6 O at 1.97 Å
O ×8 at 0.8689 0.4770 0.7500; neighbours 4 Eu at 2.23–2.36 Å
O ×16 at 0.6280 0.6909 0.4646; neighbours 1 Nb at 1.97 Å, 3 Eu at 2.35–2.66 Å
O ×4 at 0.5000 0.4239 0.2500; neighbours 2 Nb at 1.97 Å, 2 Eu at 2.62 Å
Volume 147.5 Å³ per formula unit, formation energy -3.362 eV/atom

---

### PrEu2NbO6
Space group Pn-3 (No. 201), 40 atoms in the conventional cell, origin choice 2
Cell: a = 8.389 Å
Pr ×4 at 0.0000 0.0000 0.0000; neighbours 6 O at 2.32 Å
Eu ×2 at 0.2500 0.2500 0.2500; neighbours 12 O at 2.96 Å
Eu ×6 at 0.7500 0.7500 0.2500; neighbours 8 O at 2.49–3.06 Å
Nb ×4 at 0.5000 0.5000 0.5000; neighbours 6 O at 1.99 Å
O ×24 at 0.9638 0.0448 0.2699; neighbours 1 Nb at 1.99 Å, 1 Pr at 2.32 Å, 3 Eu at 2.49–3.06 Å
Volume 147.6 Å³ per formula unit, formation energy -3.287 eV/atom

---

### SrPrEuNbO6
Space group F-43m (No. 216), 40 atoms in the conventional cell
Cell: a = 8.482 Å
Sr ×4 at 0.5000 0.5000 0.0000; neighbours 12 O at 3.00 Å
Pr ×4 at 0.7500 0.2500 0.2500; neighbours 6 O at 2.27 Å
Eu ×4 at 0.5000 0.5000 0.5000; neighbours 12 O at 3.00 Å
Nb ×4 at 0.2500 0.7500 0.7500; neighbours 6 O at 1.97 Å
O ×24 at 0.5177 0.7500 0.2500; neighbours 1 Nb at 1.97 Å, 1 Pr at 2.27 Å, 2 Eu at 3.00 Å, 2 Sr at 3.00 Å
Volume 152.6 Å³ per formula unit, formation energy -3.207 eV/atom

---

### SrPrEuNbO6
Space group P-1 (No. 2), 20 atoms in the conventional cell
Cell: a = 5.833 Å, b = 5.988 Å, c = 8.320 Å, α = 90.00 °, β = 89.68 °, γ = 89.99 °
Sr ×2 at 0.4882 0.5458 0.7517; neighbours 8 O at 2.48–3.00 Å
Pr ×1 at 0.5000 0.0000 0.0000; neighbours 6 O at 2.33–2.35 Å
Pr ×1 at 0.0000 0.5000 0.5000; neighbours 6 O at 2.33–2.35 Å
Eu ×2 at 0.0129 0.0456 0.7487; neighbours 8 O at 2.47–3.00 Å
Nb ×1 at 0.0000 0.5000 0.0000; neighbours 6 O at 1.99–2.01 Å
Nb ×1 at 0.5000 0.0000 0.5000; neighbours 6 O at 1.99 Å
O ×2 at 0.8181 0.2262 0.0570; neighbours 1 Nb at 2.01 Å, 1 Pr at 2.35 Å, 2 Eu at 2.50–3.00 Å, 1 Sr at 2.75 Å
O ×2 at 0.6820 0.7265 0.4436; neighbours 1 Nb at 2.01 Å, 1 Pr at 2.35 Å, 2 Sr at 2.51–3.00 Å, 1 Eu at 2.75 Å
O ×2 at 0.7246 0.6859 0.0464; neighbours 1 Nb at 1.99 Å, 1 Pr at 2.33 Å, 2 Sr at 2.50–2.94 Å, 1 Eu at 2.80 Å
O ×2 at 0.7740 0.1870 0.4513; neighbours 1 Nb at 1.99 Å, 1 Pr at 2.33 Å, 2 Eu at 2.50–2.97 Å, 1 Sr at 2.79 Å
O ×2 at 0.5983 0.9639 0.7282; neighbours 1 Nb at 2.00 Å, 1 Pr at 2.34 Å, 1 Eu at 2.47 Å, 1 Sr at 2.59 Å
O ×2 at 0.9042 0.4621 0.7717; neighbours 1 Nb at 2.00 Å, 1 Pr at 2.34 Å, 1 Sr at 2.48 Å, 1 Eu at 2.58 Å
Volume 145.3 Å³ per formula unit, formation energy -3.334 eV/atom

---

### PrEuNbVO6
Space group F-43m (No. 216), 40 atoms in the conventional cell
Cell: a = 7.880 Å
Pr ×4 at 0.7500 0.7500 0.7500; neighbours 12 O at 2.79 Å
Eu ×4 at 0.2500 0.2500 0.2500; neighbours 12 O at 2.79 Å
Nb ×4 at 0.0000 0.5000 0.0000; neighbours 6 O at 1.97 Å
V ×4 at 0.0000 0.5000 0.5000; neighbours 6 O at 1.97 Å
O ×24 at 0.0000 0.2499 0.5000; neighbours 1 Nb at 1.97 Å, 1 V at 1.97 Å, 2 Pr at 2.79 Å, 2 Eu at 2.79 Å
Volume 122.3 Å³ per formula unit, formation energy -3.102 eV/atom

---

### Eu2ScNbO7
Space group Imma (No. 74), 44 atoms in the conventional cell
Cell: a = 7.287 Å, b = 7.431 Å, c = 10.385 Å
Eu ×4 at 0.2500 0.2500 0.2500; neighbours 8 O at 2.21–2.63 Å
Eu ×4 at 0.0000 0.0000 0.5000; neighbours 8 O at 2.29–2.56 Å
Sc ×4 at 0.7500 0.7500 0.2500; neighbours 6 O at 2.09–2.11 Å
Nb ×4 at 0.5000 0.5000 0.5000; neighbours 6 O at 1.96–1.99 Å
O ×4 at 0.0000 0.7500 0.6287; neighbours 4 Eu at 2.21–2.29 Å
O ×4 at 0.5000 0.7500 0.5680; neighbours 2 Nb at 1.99 Å, 2 Eu at 2.63 Å
O ×4 at 0.0000 0.2500 0.6514; neighbours 2 Sc at 2.09 Å, 2 Eu at 2.43 Å
O ×16 at 0.3006 0.9678 0.3749; neighbours 1 Nb at 1.96 Å, 1 Sc at 2.11 Å, 2 Eu at 2.49–2.56 Å
Volume 140.6 Å³ per formula unit, formation energy -3.465 eV/atom

---

### SrSmEuNbO6
Space group P222 (No. 16), 40 atoms in the conventional cell
Cell: a = 8.331 Å, b = 8.331 Å, c = 8.334 Å
Sr ×1 at 0.0000 0.5000 0.0000; neighbours 8 O at 2.50–3.02 Å
Sr ×1 at 0.5000 0.0000 0.0000; neighbours 8 O at 2.50–3.03 Å
Sr ×1 at 0.0000 0.0000 0.0000; neighbours 8 O at 2.50–3.02 Å
Sr ×1 at 0.0000 0.5000 0.5000; neighbours 8 O at 2.50–3.03 Å
Sm ×4 at 0.7500 0.7500 0.2500; neighbours 6 O at 2.27 Å
Eu ×1 at 0.5000 0.5000 0.5000; neighbours 8 O at 2.50–3.03 Å
Eu ×1 at 0.5000 0.0000 0.5000; neighbours 8 O at 2.50–3.02 Å
Eu ×1 at 0.0000 0.0000 0.5000; neighbours 12 O at 2.94 Å
Eu ×1 at 0.5000 0.5000 0.0000; neighbours 12 O at 2.94 Å
Nb ×4 at 0.2501 0.2498 0.7501; neighbours 6 O at 1.99 Å
O ×4 at 0.0176 0.7154 0.2916; neighbours 1 Nb at 1.99 Å, 1 Sm at 2.28 Å, 2 Sr at 2.50–3.02 Å, 1 Eu at 2.94 Å
O ×4 at 0.7158 0.7916 0.5176; neighbours 1 Nb at 1.99 Å, 1 Sm at 2.27 Å, 3 Eu at 2.50–3.03 Å
O ×4 at 0.7920 0.0176 0.2156; neighbours 1 Nb at 1.99 Å, 1 Sm at 2.27 Å, 2 Sr at 2.50–3.03 Å, 1 Eu at 2.94 Å
O ×4 at 0.4824 0.7847 0.2084; neighbours 1 Nb at 1.99 Å, 1 Sm at 2.27 Å, 1 Sr at 2.50 Å, 2 Eu at 2.94–3.02 Å
O ×4 at 0.7843 0.7084 0.9824; neighbours 1 Nb at 1.99 Å, 1 Sm at 2.27 Å, 2 Sr at 2.50–3.02 Å, 1 Eu at 2.94 Å
O ×4 at 0.7081 0.4823 0.2841; neighbours 1 Nb at 1.99 Å, 1 Sm at 2.27 Å, 2 Eu at 2.50–2.94 Å, 1 Sr at 3.03 Å
Volume 144.6 Å³ per formula unit, formation energy -3.326 eV/atom

---

### SrSmEuNbO6
Space group F-43m (No. 216), 40 atoms in the conventional cell
Cell: a = 8.405 Å
Sr ×4 at 0.7500 0.2500 0.2500; neighbours 12 O at 2.97 Å
Sm ×4 at 0.0000 0.0000 0.0000; neighbours 6 O at 2.23 Å
Eu ×4 at 0.2500 0.7500 0.7500; neighbours 12 O at 2.97 Å
Nb ×4 at 0.0000 0.5000 0.0000; neighbours 6 O at 1.97 Å
O ×24 at 0.7343 0.0000 0.0000; neighbours 1 Nb at 1.97 Å, 1 Sm at 2.23 Å, 2 Sr at 2.97 Å, 2 Eu at 2.97 Å
Volume 148.4 Å³ per formula unit, formation energy -3.257 eV/atom